Cr2O3 with oxides of the 3d metals (computed, ±0.12 eV)

Mn: reaction MnO + Cr2O3 = MnCr2O4; energy per formula unit of product -0.56 eV. Co: reaction CoO + Cr2O3 = CoCr2O4; energy per formula unit of product -0.60 eV. Ni: reaction NiO + Cr2O3 = NiCr2O4; energy per formula unit of product 0.04 eV. Cu: reaction CuO + Cr2O3 = CuCr2O4; energy per formula unit of product -0.07 eV. Zn: reaction ZnO + Cr2O3 = ZnCr2O4; energy per formula unit of product -0.60 eV.

* * *

Cr2O3 with oxides of group 12 (±3 kcal/mol)

element  reaction               reaction energy per formula unit formed (kcal/mol)
Zn       ZnO + Cr2O3 → ZnCr2O4  −14
Cd       CdO + Cr2O3 → CdCr2O4  −9
Hg       HgO + Cr2O3 → HgCr2O4  −2

* * *

CrO3 with oxides of the alkaline earth metals (±0.1 eV)

element: Be, Mg, Ca, Sr, Ba
reaction: BeO + CrO3 → BeCrO4, MgO + CrO3 → MgCrO4, CaO + CrO3 → CaCrO4, SrO + CrO3 → SrCrO4, BaO + CrO3 → BaCrO4
reaction energy per formula unit formed (eV): 0.20, -0.86, -1.92, -2.56, -3.19